# Crystal structures (calculated, ±0.7 kcal/mol per atom)

### BaCaEuSbO6
Space group F-43m (No. 216), 40 atoms in the conventional cell
Cell: a = 8.380 Å
Ba ×4 at 0.0000 0.0000 0.5000
Ca ×4 at 0.5000 0.0000 0.5000
Eu ×4 at 0.2500 0.2500 0.7500
Sb ×4 at 0.7500 0.7500 0.2500
O ×24 at 0.5157 0.7500 0.2500
Volume 147.1 Å³ per formula unit, formation energy -642 kcal/mol

### BaCaEuWO6
Space group F-43m (No. 216), 40 atoms in the conventional cell
Cell: a = 8.366 Å
Ba ×4 at 0.5000 0.5000 0.5000
Ca ×4 at 0.0000 0.0000 0.0000
Eu ×4 at 0.7500 0.7500 0.7500
W ×4 at 0.2500 0.7500 0.7500
O ×24 at 0.2500 0.7500 0.9826
Volume 146.4 Å³ per formula unit, formation energy -660 kcal/mol

### BaCaFeF7
Space group P2_1/c (No. 14), 40 atoms in the conventional cell
Cell: a = 5.519 Å, b = 10.802 Å, c = 9.422 Å, β = 92.16 °
Ba ×4 at 0.7296 0.3455 0.9781
Ca ×4 at 0.2815 0.4265 0.6370
Fe ×4 at 0.8025 0.6535 0.7041
F ×4 at 0.9072 0.3913 0.3996
F ×4 at 0.6525 0.9872 0.1096
F ×4 at 0.5220 0.7367 0.7733
F ×4 at 0.0990 0.4441 0.1390
F ×4 at 0.7192 0.7645 0.0264
F ×4 at 0.9970 0.7927 0.7738
F ×4 at 0.6054 0.9781 0.6450
Volume 140.3 Å³ per formula unit, formation energy -825 kcal/mol

### KNaBaCaFe8Ti4Si8O38F2
Space group P1 (No. 1), 64 atoms in the conventional cell
Cell: a = 5.279 Å, b = 6.968 Å, c = 20.945 Å, α = 89.34 °, β = 85.51 °, γ = 88.85 °
K: neighbours 12 O at 2.77–3.50 Å
Ba: neighbours 14 O at 2.72–3.45 Å
Na: neighbours 8 O at 2.36–2.74 Å
Ca: neighbours 10 O at 2.23–3.06 Å
Ti: neighbours 5 to 6 O at 1.75–2.19 Å, 0 to 1 F at 2.13–2.23 Å
Fe: neighbours 4 to 6 O at 1.82–2.32 Å, 0 to 1 F at 2.03–2.30 Å
Si: neighbours 4 O at 1.58–1.69 Å
O: neighbours 0 to 2 Si at 1.58–1.69 Å, 0 to 3 Fe at 1.82–2.32 Å, 0 to 2 Ca at 2.23–3.06 Å, 0 to 2 K at 2.77–3.50 Å, 0 to 2 Ti at 1.75–2.19 Å, 0 to 2 Na at 2.36–2.74 Å, 0 to 2 Ba at 2.72–3.45 Å, 0 to 1 O at 1.48 Å
F: neighbours 2 Fe at 2.03–2.30 Å, 1 Ti at 2.13–2.23 Å
Volume 767.8 Å³ per formula unit, formation energy -3799 kcal/mol